## Crystal structures (computed, ±0.05 eV/atom)

### MgPb2
Space group Pnma (No. 62), 12 atoms in the conventional cell
Cell: a = 6.584 Å, b = 4.938 Å, c = 9.876 Å
Mg ×4 at 0.1543 0.2500 0.9032; neighbours 10 Pb at 3.23–3.45 Å
Pb ×4 at 0.1548 0.2500 0.5704; neighbours 5 Mg at 3.23–3.31 Å, 7 Pb at 3.36–3.57 Å
Pb ×4 at 0.0928 0.2500 0.2276; neighbours 5 Mg at 3.23–3.45 Å, 7 Pb at 3.32–3.57 Å
Volume 80.3 Å³ per formula unit, formation energy −0.025 eV/atom

### MgPb3
Space group P6_3/mmc (No. 194), 8 atoms in the conventional cell
Cell: a = 6.762 Å, c = 5.589 Å
Mg ×2 at 0.3333 0.6667 0.7500; neighbours 12 Pb at 3.38 Å
Pb ×6 at 0.3387 0.1694 0.7500; neighbours 8 Pb at 3.33–3.44 Å, 4 Mg at 3.38 Å
Volume 110.7 Å³ per formula unit, formation energy −0.001 eV/atom

### MgPb3
Space group P-6m2 (No. 187), 4 atoms in the conventional cell
Cell: a = 3.456 Å, c = 10.682 Å
Mg ×1 at 0.0000 0.0000 0.0000; neighbours 6 Pb at 3.18 Å, 6 Mg at 3.46 Å
Pb ×2 at 0.3333 0.6667 0.2316; neighbours 3 Mg at 3.18 Å, 9 Pb at 3.46–3.49 Å
Pb ×1 at 0.0000 0.0000 0.5000; neighbours 12 Pb at 3.46–3.49 Å
Volume 110.5 Å³ per formula unit, formation energy −0.007 eV/atom

### MgPb2
Space group P6_3/mmc (No. 194), 6 atoms in the conventional cell
Cell: a = 3.431 Å, c = 15.988 Å
Mg ×2 at 0.3333 0.6667 0.7500; neighbours 6 Pb at 3.20 Å, 6 Mg at 3.43 Å
Pb ×4 at 0.6667 0.3333 0.5929; neighbours 3 Mg at 3.20 Å, 9 Pb at 3.43–3.57 Å
Volume 81.5 Å³ per formula unit, formation energy −0.007 eV/atom

### MgPb2
Space group C2/m (No. 12), 12 atoms in the conventional cell
Cell: a = 14.060 Å, b = 3.454 Å, c = 6.885 Å, β = 105.17 °
Mg ×4 at 0.8378 0.5000 0.9292; neighbours 7 Pb at 3.18–3.30 Å, 4 Mg at 3.36–3.45 Å
Pb ×4 at 0.5093 0.5000 0.2489; neighbours 4 Mg at 3.24–3.30 Å, 8 Pb at 3.37–3.53 Å
Pb ×4 at 0.8223 0.5000 0.3827; neighbours 3 Mg at 3.18 Å, 8 Pb at 3.38–3.47 Å
Volume 80.7 Å³ per formula unit, formation energy −0.018 eV/atom

### MgRh2Pb
Space group Fm-3m (No. 225), 16 atoms in the conventional cell
Cell: a = 6.332 Å
Mg ×4 at 0.0000 0.5000 0.5000; neighbours 8 Rh at 2.74 Å, 6 Pb at 3.17 Å
Rh ×8 at 0.2500 0.7500 0.2500; neighbours 4 Pb at 2.74 Å, 4 Mg at 2.74 Å, 6 Rh at 3.17 Å
Pb ×4 at 0.0000 0.0000 0.5000; neighbours 8 Rh at 2.74 Å, 6 Mg at 3.17 Å
Volume 63.5 Å³ per formula unit, formation energy −0.382 eV/atom

### Sr2MgPb
Space group P4/mmm (No. 123), 4 atoms in the conventional cell
Cell: a = 5.604 Å, c = 4.282 Å
Sr ×2 at 0.0000 0.5000 0.5000; neighbours 4 Pb at 3.53 Å, 4 Mg at 3.53 Å, 6 Sr at 3.96–4.28 Å
Mg ×1 at 0.0000 0.0000 0.0000; neighbours 8 Sr at 3.53 Å
Pb ×1 at 0.5000 0.5000 0.0000; neighbours 8 Sr at 3.53 Å
Volume 134.4 Å³ per formula unit, formation energy −0.404 eV/atom

### MgY2Pb
Space group Imm2 (No. 44), 8 atoms in the conventional cell
Cell: a = 3.569 Å, b = 9.856 Å, c = 6.491 Å
Y ×4 at 0.5000 0.2227 0.6608; neighbours 3 Pb at 3.22 Å, 3 Mg at 3.32–3.35 Å, 7 Y at 3.57–4.39 Å
Mg ×2 at 0.0000 0.5000 0.7780; neighbours 2 Pb at 3.04 Å, 6 Y at 3.32–3.35 Å
Pb ×2 at 0.5000 0.5000 0.3986; neighbours 2 Mg at 3.04 Å, 6 Y at 3.22 Å, 2 Pb at 3.57 Å
Volume 114.2 Å³ per formula unit, formation energy −0.269 eV/atom